Crystal structure (computed, ±0.05 eV per atom)

### SrYSi4N7
Space group P6_3mc (No. 186), 26 atoms in the conventional cell
Cell: a = 5.999 Å, c = 9.776 Å
Sr ×2 at 0.3333 0.6667 0.0809
Y ×2 at 0.3333 0.6667 0.4507
Si ×6 at 0.3473 0.1736 0.2601
Si ×2 at 0.0000 0.0000 0.5270
N ×2 at 0.0000 0.0000 0.3361
N ×6 at 0.6941 0.8471 0.5871
N ×6 at 0.5115 0.0230 0.3122
Volume 152.4 Å³ per formula unit, formation energy -18.63 eV per formula unit


Crystal structures

### Ba2CoReO6
Space group Fm-3m (No. 225), 40 atoms in the conventional cell
Cell: a = 8.036 Å
Ba ×8 at 0.7500 0.7500 0.2500
Co ×4 at 0.5000 0.0000 0.0000
Re ×4 at 0.0000 0.5000 0.5000
O ×24 at 0.0000 0.5000 0.2613
Volume 129.7 Å³ per formula unit, formation energy -23.42 eV per formula unit

### Ho2OsAl
Space group Fm-3m (No. 225), 16 atoms in the conventional cell
Cell: a = 6.897 Å
Ho ×8 at 0.2500 0.2500 0.7500
Al ×4 at 0.5000 0.5000 0.0000
Os ×4 at 0.5000 0.0000 0.0000
Volume 82.0 Å³ per formula unit, formation energy -1.25 eV per formula unit

### MgCuSi4O10
Space group P4/ncc (No. 130), 64 atoms in the conventional cell, origin choice 2
Cell: a = 7.143 Å, c = 14.625 Å
Mg ×4 at 0.7500 0.2500 0.5000
Cu ×4 at 0.7500 0.7500 0.5705
Si ×16 at 0.4177 0.9910 0.6433
O ×16 at 0.4897 0.8331 0.5747
O ×16 at 0.4964 0.8047 0.3778
O ×8 at 0.9480 0.4480 0.2500
Volume 186.6 Å³ per formula unit, formation energy -45.62 eV per formula unit

### RhGe
Space group P2_13 (No. 198), 8 atoms in the conventional cell
Cell: a = 4.836 Å
Ge ×4 at 0.1618 0.3382 0.6618
Rh ×4 at 0.8686 0.6314 0.3686
Volume 28.3 Å³ per formula unit, formation energy -1.10 eV per formula unit